## Crystal structures (computed, machine-learned potential, ±5 kJ/mol per atom)

### K2SnN6
Space group P1 (No. 1), 9 atoms in the conventional cell
Cell: a = 6.021 Å, b = 6.128 Å, c = 7.822 Å, α = 74.42 °, β = 68.55 °, γ = 61.21 °
K ×1 at 0.7416 0.7699 0.8230; neighbours 4 N at 2.82–3.10 Å
K ×1 at 0.2830 0.4063 0.1492; neighbours 3 N at 2.92–3.09 Å
Sn ×1 at 0.0176 0.1010 0.9637; neighbours 1 N at 2.11 Å
N ×1 at 0.5438 0.7796 0.5080; neighbours 1 N at 1.10 Å, 1 K at 3.08 Å
N ×1 at 0.7977 0.1280 0.5172; neighbours 1 N at 1.10 Å, 1 K at 2.82 Å
N ×1 at 0.1599 0.3837 0.5487; neighbours 1 N at 1.16 Å, 2 K at 2.92–3.10 Å
N ×1 at 0.1160 0.2743 0.6933; neighbours 1 N at 1.16 Å, 1 Sn at 2.11 Å, 1 K at 2.95 Å
N ×1 at 0.4799 0.8957 0.3859; neighbours 1 N at 1.10 Å, 1 K at 3.09 Å
N ×1 at 0.8605 0.2616 0.4110; neighbours 1 N at 1.10 Å, 1 K at 2.97 Å
Volume 233.9 Å³ per formula unit, formation energy 40 kJ/mol

### K2SnN6
Space group Cm (No. 8), 18 atoms in the conventional cell
Cell: a = 11.039 Å, b = 5.278 Å, c = 7.602 Å, β = 127.07 °
K ×2 at 0.7417 0.5000 0.6497; neighbours 9 N at 2.62–3.32 Å
K ×2 at 0.3233 0.5000 0.3312; neighbours 9 N at 2.94–3.57 Å
Sn ×2 at 0.5798 0.5000 0.9494; neighbours 5 N at 1.91–2.75 Å
N ×2 at 0.5529 0.0000 0.3330; neighbours 1 N at 1.10 Å, 3 K at 2.99–3.32 Å
N ×2 at 0.4448 0.0000 0.1668; neighbours 1 N at 1.10 Å, 4 K at 3.14–3.57 Å
N ×2 at 0.1822 0.0000 0.2604; neighbours 1 Sn at 1.91 Å, 3 K at 2.62–2.94 Å
N ×4 at 0.5562 0.2121 0.7382; neighbours 1 N at 1.31 Å, 1 Sn at 2.11 Å, 3 K at 2.94–3.31 Å
N ×2 at 0.5620 0.0000 0.8333; neighbours 2 N at 1.31 Å, 2 Sn at 2.75 Å, 2 K at 2.92–3.08 Å
Volume 176.7 Å³ per formula unit, formation energy 327 kJ/mol

### KSrN
Space group R3m (No. 160), 9 atoms in the conventional cell
Cell: a = 4.095 Å, c = 18.720 Å
K ×3 at 0.3333 0.6667 0.5485; neighbours 3 N at 2.90 Å
Sr ×3 at 0.6667 0.3333 0.6837; neighbours 3 N at 2.51 Å
N ×3 at 0.0000 0.0000 0.6384; neighbours 3 Sr at 2.51 Å, 3 K at 2.90 Å
Volume 90.6 Å³ per formula unit, formation energy -5 kJ/mol

### K2TiN2
Space group P-3m1 (No. 164), 5 atoms in the conventional cell
Cell: a = 3.179 Å, c = 10.325 Å
K ×2 at 0.6667 0.3333 0.7806; neighbours 3 N at 2.60 Å
Ti ×1 at 0.0000 0.0000 0.5000; neighbours 6 N at 2.12 Å
N ×2 at 0.6667 0.3333 0.3977; neighbours 3 Ti at 2.12 Å, 3 K at 2.60 Å
Volume 90.3 Å³ per formula unit, formation energy -179 kJ/mol

### KVN2
Space group Pbca (No. 61), 64 atoms in the conventional cell
Cell: a = 5.600 Å, b = 11.271 Å, c = 15.876 Å
K ×8 at 0.7533 0.0080 0.9387; neighbours 8 N at 2.80–3.50 Å
K ×8 at 0.7941 0.2577 0.8143; neighbours 9 N at 2.91–3.59 Å
V ×8 at 0.2539 0.0054 0.8114; neighbours 4 N at 1.80 Å
V ×8 at 0.2775 0.2609 0.9367; neighbours 4 N at 1.79–1.81 Å
N ×8 at 0.5695 0.2833 0.9832; neighbours 2 V at 1.79–1.81 Å, 5 K at 2.81–3.59 Å
N ×8 at 0.1771 0.3990 0.8926; neighbours 2 V at 1.80 Å, 4 K at 2.80–3.50 Å
N ×8 at 0.2934 0.1524 0.8533; neighbours 2 V at 1.80 Å, 4 K at 2.91–3.33 Å
N ×8 at 0.0492 0.4839 0.7230; neighbours 2 V at 1.80 Å, 4 K at 2.81–3.26 Å
Volume 62.6 Å³ per formula unit, formation energy -255 kJ/mol

### K7VN4
Space group Pa-3 (No. 205), 96 atoms in the conventional cell
Cell: a = 12.478 Å
K ×8 at 0.3686 0.6314 0.1314; neighbours 4 N at 2.84–2.93 Å
K ×24 at 0.3591 0.6012 0.3839; neighbours 3 N at 2.59–2.94 Å
K ×24 at 0.4154 0.8351 0.3784; neighbours 4 N at 2.65–3.21 Å
V ×8 at 0.1515 0.8485 0.3485; neighbours 4 N at 1.85–1.90 Å
N ×8 at 0.2370 0.7630 0.2630; neighbours 1 V at 1.85 Å, 7 K at 2.80–2.94 Å
N ×24 at 0.0719 0.9460 0.2628; neighbours 1 V at 1.90 Å, 6 K at 2.59–3.21 Å
Volume 242.9 Å³ per formula unit, formation energy 41 kJ/mol

### K3W2N5
Space group I4_1 (No. 80), 80 atoms in the conventional cell
Cell: a = 12.739 Å, c = 9.373 Å
K ×8 at 0.2791 0.0992 0.2684; neighbours 6 N at 2.67–3.20 Å
K ×8 at 0.7688 0.0815 0.9494; neighbours 5 N at 2.69–3.48 Å
K ×4 at 0.5000 0.0000 0.4558; neighbours 8 N at 2.83–3.31 Å
K ×4 at 0.0000 0.0000 0.2488; neighbours 4 N at 2.64–2.71 Å
W ×8 at 0.1070 0.1858 0.9437; neighbours 4 N at 1.75–1.95 Å
W ×8 at 0.2203 0.9046 0.5166; neighbours 4 N at 1.76–1.92 Å
N ×8 at 0.1329 0.0849 0.0654; neighbours 1 W at 1.75 Å, 3 K at 2.64–2.69 Å
N ×8 at 0.9906 0.6375 0.7194; neighbours 1 W at 1.76 Å, 4 K at 2.71–2.85 Å
N ×8 at 0.1521 0.3140 0.0270; neighbours 2 W at 1.90 Å, 4 K at 2.80–3.43 Å
N ×8 at 0.1386 0.7944 0.6001; neighbours 2 W at 1.91 Å, 3 K at 3.13–3.48 Å
N ×8 at 0.3172 0.9567 0.6562; neighbours 2 W at 1.92–1.95 Å, 3 K at 2.75–3.04 Å
Volume 190.1 Å³ per formula unit, formation energy -395 kJ/mol

### K3YN2
Space group Ia-3 (No. 206), 96 atoms in the conventional cell
Cell: a = 12.531 Å
K ×48 at 0.3841 0.4164 0.8432; neighbours 4 N at 2.73–3.28 Å
Y ×16 at 0.1442 0.8558 0.3558; neighbours 4 N at 2.30–2.39 Å
N ×8 at 0.7500 0.2500 0.7500; neighbours 2 Y at 2.30 Å, 6 K at 2.92 Å
N ×24 at 0.2500 0.9221 0.5000; neighbours 2 Y at 2.39 Å, 6 K at 2.73–3.28 Å
Volume 123.0 Å³ per formula unit, formation energy -117 kJ/mol